# Relaxed crystal structures (computed, ±3 kJ/mol per atom)

### PtN2O6
Space group R-3 (No. 148), 27 atoms in the conventional cell
Cell: a = 4.817 Å, c = 16.257 Å
Pt ×3; neighbours 6 O at 2.24 Å
N ×6; neighbours 3 O at 1.25 Å
O ×18; neighbours 1 N at 1.25 Å, 1 Pt at 2.24 Å
Volume 108.9 Å³ per formula unit, formation energy -8 kJ/mol

---

### PtN2O6
Space group P-1 (No. 2), 9 atoms in the conventional cell
Cell: a = 3.021 Å, b = 6.366 Å, c = 7.151 Å, α = 71.40 °, β = 84.70 °, γ = 85.14 °
Pt ×1; neighbours 6 O at 1.96–2.01 Å
N ×2; neighbours 1 N at 1.25 Å, 1 O at 1.29 Å
O ×2; neighbours 1 N at 1.29 Å, 1 Pt at 2.01 Å
O ×2; neighbours 1 O at 1.21 Å
O ×2; neighbours 2 Pt at 1.96 Å
Volume 129.6 Å³ per formula unit, formation energy 250 kJ/mol

---

### PtN4O6
Space group Pbca (No. 61), 88 atoms in the conventional cell
Cell: a = 9.615 Å, b = 9.621 Å, c = 13.546 Å
Pt ×8; neighbours 2 N at 1.67–1.99 Å, 3 O at 2.03–2.20 Å
N ×8; neighbours 1 Pt at 1.99 Å
N ×8; neighbours 1 Pt at 1.67 Å
N ×8; neighbours 3 O at 1.21–1.36 Å
N ×8; neighbours 3 O at 1.19–1.29 Å
O ×8; neighbours 1 N at 1.36 Å, 1 Pt at 2.03 Å
O ×8; neighbours 1 N at 1.21 Å
O ×8; neighbours 1 N at 1.21 Å
O ×8; neighbours 1 N at 1.29 Å, 1 Pt at 2.19 Å
O ×8; neighbours 1 N at 1.19 Å
O ×8; neighbours 1 N at 1.28 Å, 1 Pt at 2.20 Å
Volume 156.6 Å³ per formula unit, formation energy 657 kJ/mol

---

### PtN3O4
Space group P-1 (No. 2), 16 atoms in the conventional cell
Cell: a = 5.642 Å, b = 6.413 Å, c = 6.798 Å, α = 71.02 °, β = 87.96 °, γ = 79.16 °
Pt ×2; neighbours 2 N at 1.91–1.98 Å, 2 O at 2.11–2.46 Å
N ×2; neighbours 1 O at 1.15 Å, 1 Pt at 1.98 Å
N ×2; neighbours 1 O at 1.15 Å, 1 Pt at 1.91 Å
N ×2; neighbours 2 O at 1.24–1.29 Å
O ×2; neighbours 1 N at 1.15 Å
O ×2; neighbours 1 N at 1.29 Å, 1 Pt at 2.11 Å
O ×2; neighbours 1 N at 1.24 Å, 1 Pt at 2.46 Å
O ×2; neighbours 1 N at 1.15 Å
Volume 114.2 Å³ per formula unit, formation energy 160 kJ/mol

---

### PtRe2N4O8
Space group P-1 (No. 2), 15 atoms in the conventional cell
Cell: a = 4.970 Å, b = 5.643 Å, c = 7.267 Å, α = 72.35 °, β = 72.98 °, γ = 87.46 °
Re ×2; neighbours 6 O at 1.69–2.57 Å, 1 N at 2.02 Å
Pt ×1; neighbours 4 N at 1.94–2.04 Å
N ×2; neighbours 1 N at 1.09 Å, 1 Pt at 1.94 Å
N ×2; neighbours 1 O at 1.25 Å, 1 Re at 2.02 Å, 1 Pt at 2.04 Å
O ×2; neighbours 1 Re at 1.69 Å
O ×2; neighbours 2 Re at 1.86–2.02 Å
O ×2; neighbours 1 N at 1.25 Å, 1 Re at 2.57 Å
O ×2; neighbours 2 Re at 1.76–2.35 Å
Volume 185.5 Å³ per formula unit, formation energy -725 kJ/mol

---

### Pt3NS3O14
Space group R-3 (No. 148), 252 atoms in the conventional cell
Cell: a = 11.765 Å, c = 27.702 Å
Pt ×18; neighbours 5 O at 1.98–2.11 Å, 1 Pt at 2.53 Å
Pt ×18; neighbours 5 O at 1.97–2.10 Å, 1 Pt at 2.53 Å
S ×18; neighbours 4 O at 1.41–1.52 Å
S ×18; neighbours 4 O at 1.41–1.52 Å
N ×6
N ×6
O ×6; neighbours 3 Pt at 1.98 Å
O ×18; neighbours 3 Pt at 1.98 Å
O ×18; neighbours 1 S at 1.48 Å, 1 Pt at 2.10 Å
O ×18; neighbours 1 S at 1.52 Å, 1 Pt at 1.97 Å
O ×18; neighbours 1 S at 1.41 Å
O ×18; neighbours 1 S at 1.52 Å, 1 Pt at 1.98 Å
O ×18; neighbours 1 S at 1.52 Å, 1 Pt at 1.97 Å
O ×18; neighbours 1 S at 1.41 Å
O ×18; neighbours 1 S at 1.52 Å, 1 Pt at 1.98 Å
O ×18; neighbours 1 S at 1.48 Å, 1 Pt at 2.11 Å
Volume 276.7 Å³ per formula unit, formation energy -1406 kJ/mol